Crystal structure (calculated, machine-learned potential, ±3 kJ/mol per atom)

Li5Mn3O8
Space group P-1 (No. 2), 16 atoms in the conventional cell
Cell: a = 2.900 Å, b = 5.022 Å, c = 9.920 Å, α = 88.38 °, β = 89.76 °, γ = 88.30 °
Li ×2; neighbours 4 O at 1.89–2.04 Å
Li ×2; neighbours 4 O at 1.86–1.92 Å
Li ×1; neighbours 6 O at 2.02–2.15 Å
Mn ×1; neighbours 6 O at 1.90–2.11 Å
Mn ×1; neighbours 6 O at 1.89–1.96 Å
Mn ×1; neighbours 6 O at 1.90–1.92 Å
O ×2; neighbours 3 Mn at 1.90–2.11 Å, 1 Li at 1.95 Å
O ×2; neighbours 5 Li at 1.86–2.15 Å, 1 Mn at 1.89 Å
O ×2; neighbours 1 Li at 1.92 Å, 3 Mn at 1.92–1.97 Å
O ×2; neighbours 4 Li at 1.90–2.04 Å, 2 Mn at 1.95 Å
Volume 144.3 Å³ per formula unit, formation energy -3252 kJ/mol